# Crystal structures (computed, from a machine-learned potential, ±0.7 kcal/mol per atom)

### BaPdHo2O5
Space group P4/mbm (No. 127), 18 atoms in the conventional cell
Cell: a = 6.477 Å, c = 5.828 Å
Ba ×2; neighbours 10 O at 2.91 Å
Ho ×4; neighbours 8 O at 2.21–2.48 Å
Pd ×2; neighbours 4 O at 1.99 Å
O ×2; neighbours 4 Ho at 2.40 Å, 2 Ba at 2.91 Å
O ×8; neighbours 1 Pd at 1.99 Å, 3 Ho at 2.21–2.48 Å, 2 Ba at 2.92 Å
Volume 122.2 Å³ per formula unit, formation energy -628 kcal/mol
Same arrangement of atoms: BaPdPr2O5, BaNd2PtO5, CsK2PdF5, CsRb2PdF5

### Ba8Ho3Pt4O18
Space group P4/mmm (No. 123), 33 atoms in the conventional cell
Cell: a = 8.348 Å, c = 8.361 Å
Ba ×8; neighbours 9 O at 2.77–3.00 Å
Ho ×2; neighbours 6 O at 2.17–2.21 Å
Ho ×1; neighbours 6 O at 2.17–2.19 Å
Pt ×1; neighbours 6 O at 1.99 Å
Pt ×2; neighbours 4 O at 2.00 Å
Pt ×1; neighbours 4 O at 1.96 Å
O ×4; neighbours 1 Pt at 2.00 Å, 1 Ho at 2.17 Å, 4 Ba at 2.93 Å
O ×4; neighbours 1 Pt at 2.01 Å, 1 Ho at 2.17 Å, 4 Ba at 2.96 Å
O ×4; neighbours 1 Pt at 1.96 Å, 1 Ho at 2.21 Å, 4 Ba at 3.00 Å
O ×4; neighbours 1 Pt at 1.99 Å, 1 Ho at 2.18 Å, 4 Ba at 2.81 Å
O ×2; neighbours 1 Pt at 1.99 Å, 1 Ho at 2.19 Å, 4 Ba at 2.77 Å
Volume 582.7 Å³ per formula unit, formation energy -1956 kcal/mol

### Ba17Zn8Ho16Pt4O57
Space group I4/m (No. 87), 204 atoms in the conventional cell
Cell: a = 22.752 Å, c = 5.685 Å
Ba ×8; neighbours 10 O at 2.80–3.28 Å
Ba ×8; neighbours 10 O at 2.71–3.22 Å
Ba ×8; neighbours 10 O at 2.70–3.27 Å
Ba ×8; neighbours 9 O at 2.57–3.06 Å
Ba ×2; neighbours 10 O at 2.84–2.89 Å
Ho ×8; neighbours 7 O at 2.25–2.38 Å
Ho ×8; neighbours 7 O at 2.26–2.44 Å
Ho ×8; neighbours 7 O at 2.21–2.49 Å
Ho ×8; neighbours 7 O at 2.28–2.40 Å
Zn ×8; neighbours 5 O at 1.93–2.11 Å
Zn ×8; neighbours 5 O at 1.96–2.13 Å
Pt ×8; neighbours 6 O at 2.01–2.08 Å
O ×8; neighbours 1 Zn at 1.93 Å, 5 Ba at 2.57–2.94 Å
O ×8; neighbours 1 Pt at 2.06 Å, 1 Ho at 2.36 Å, 4 Ba at 2.70–2.96 Å
O ×16; neighbours 1 Pt at 2.01 Å, 2 Ho at 2.21–2.38 Å, 3 Ba at 2.84–3.22 Å
O ×16; neighbours 1 Zn at 2.02 Å, 3 Ho at 2.25–2.33 Å, 2 Ba at 3.15–3.28 Å
O ×8; neighbours 1 Pt at 2.08 Å, 1 Ho at 2.49 Å, 4 Ba at 2.78–2.84 Å
O ×16; neighbours 1 Pt at 2.02 Å, 1 Zn at 2.11 Å, 1 Ho at 2.29 Å, 3 Ba at 2.71–2.86 Å
O ×16; neighbours 1 Zn at 2.04 Å, 3 Ho at 2.26–2.34 Å, 2 Ba at 3.06–3.27 Å
O ×8; neighbours 1 Zn at 1.96 Å, 1 Ho at 2.44 Å, 4 Ba at 2.61–2.85 Å
O ×16; neighbours 1 Zn at 2.13 Å, 3 Ho at 2.28–2.40 Å, 2 Ba at 2.89 Å
O ×2; neighbours 4 Ho at 2.29 Å, 2 Ba at 2.84 Å
Volume 1471.4 Å³ per formula unit, formation energy -6987 kcal/mol
Same arrangement of atoms: Ba17Zn8Dy16Pt4O57, Ba17Zn8Er16Pt4O57, Ba17Zn8Y16Pt4O57, Ba17Zn8Tm16Pt4O57


# Crystal structure (±3 kJ/mol per atom)

BaSrHo4O8
Space group Pmc2_1 (No. 26), 28 atoms in the conventional cell
Cell: a = 3.412 Å, b = 11.974 Å, c = 10.187 Å
Ba ×2 at 0.5000 0.5998 0.7473
Sr ×2 at 0.0000 0.8987 0.2537
Ho ×2 at 0.5000 0.1376 0.0771
Ho ×2 at 0.0000 0.3563 0.9215
Ho ×2 at 0.5000 0.6431 0.0764
Ho ×2 at 0.0000 0.8656 0.9259
O ×2 at 0.5000 0.8307 0.0767
O ×2 at 0.0000 0.6792 0.9309
O ×2 at 0.5000 0.7723 0.3769
O ×2 at 0.0000 0.7349 0.6180
O ×2 at 0.5000 0.0770 0.2893
O ×2 at 0.0000 0.4106 0.7101
O ×2 at 0.5000 0.4667 0.9821
O ×2 at 0.0000 0.0340 0.0142
Volume 208.1 Å³ per formula unit, formation energy -4961 kJ/mol